## Crystal structures (calculated, from a machine-learned potential, ±0.05 eV/atom)

TaRu2Si
Space group P4/mmm (No. 123), 4 atoms in the conventional cell
Cell: a = 4.148 Å, c = 3.266 Å
Ta ×1; neighbours 8 Ru at 2.64 Å, 4 Si at 2.93 Å, 6 Ta at 3.27–4.15 Å
Si ×1; neighbours 8 Ru at 2.64 Å, 4 Ta at 2.93 Å
Ru ×2; neighbours 4 Ta at 2.64 Å, 4 Si at 2.64 Å, 6 Ru at 2.93–3.27 Å
Volume 56.2 Å³ per formula unit, formation energy -0.457 eV/atom

KCr2S4
Space group P1 (No. 1), 7 atoms in the conventional cell
Cell: a = 3.480 Å, b = 5.759 Å, c = 7.548 Å, α = 89.04 °, β = 89.64 °, γ = 88.08 °
K ×1; neighbours 6 S at 3.10–3.21 Å
Cr ×1; neighbours 6 S at 2.34–2.40 Å
Cr ×1; neighbours 6 S at 2.35–2.40 Å
S ×1; neighbours 3 Cr at 2.38–2.40 Å, 1 K at 3.13 Å
S ×1; neighbours 3 Cr at 2.34–2.40 Å, 2 K at 3.15 Å
S ×1; neighbours 3 Cr at 2.38–2.40 Å, 2 K at 3.10–3.12 Å
S ×1; neighbours 3 Cr at 2.35–2.40 Å, 1 K at 3.21 Å
Volume 151.2 Å³ per formula unit, formation energy -0.957 eV/atom

EuNb8O14
Space group Pbam (No. 55), 46 atoms in the conventional cell
Cell: a = 9.171 Å, b = 10.245 Å, c = 5.922 Å
Eu ×2; neighbours 12 O at 2.66–2.96 Å
Nb ×4; neighbours 6 O at 1.93–2.04 Å
Nb ×4; neighbours 5 O at 2.08–2.16 Å, 4 Nb at 2.79–2.82 Å
Nb ×8; neighbours 5 O at 2.02–2.17 Å, 4 Nb at 2.74–2.82 Å
O ×8; neighbours 3 Nb at 2.00–2.12 Å, 1 Eu at 2.92 Å
O ×8; neighbours 3 Nb at 2.04–2.11 Å, 1 Eu at 2.77 Å
O ×2; neighbours 2 Nb at 1.99 Å, 2 Eu at 2.96 Å
O ×4; neighbours 3 Nb at 1.93–2.17 Å
O ×4; neighbours 3 Nb at 2.02–2.16 Å, 1 Eu at 2.66 Å
O ×2; neighbours 4 Nb at 2.12 Å
Volume 278.2 Å³ per formula unit, formation energy -2.737 eV/atom